## Crystal structures (computed, ±0.03 eV/atom)

### Mo3WS8
Space group P3m1 (No. 156), 12 atoms in the conventional cell
Cell: a = 3.147 Å, c = 32.999 Å
Mo ×1 at 0.0000 0.0000 0.0970; neighbours 6 S at 2.40 Å
Mo ×1 at 0.0000 0.0000 0.4684; neighbours 6 S at 2.40 Å
Mo ×1 at 0.3333 0.6667 0.2827; neighbours 6 S at 2.40 Å
W ×1 at 0.3333 0.6667 0.6548; neighbours 6 S at 2.40 Å
S ×1 at 0.0000 0.0000 0.3301; neighbours 3 Mo at 2.40 Å
S ×1 at 0.0000 0.0000 0.7024; neighbours 3 W at 2.40 Å
S ×1 at 0.3333 0.6667 0.0496; neighbours 3 Mo at 2.40 Å
S ×1 at 0.3333 0.6667 0.4210; neighbours 3 Mo at 2.40 Å
S ×1 at 0.3333 0.6667 0.1444; neighbours 3 Mo at 2.40 Å
S ×1 at 0.3333 0.6667 0.5158; neighbours 3 Mo at 2.40 Å
S ×1 at 0.0000 0.0000 0.2354; neighbours 3 Mo at 2.40 Å
S ×1 at 0.0000 0.0000 0.6072; neighbours 3 W at 2.40 Å
Volume 283.0 Å³ per formula unit, formation energy -0.925 eV/atom

---

### MoW3S8
Space group P3m1 (No. 156), 12 atoms in the conventional cell
Cell: a = 3.150 Å, c = 33.093 Å
Mo ×1 at 0.6667 0.3333 0.2826; neighbours 6 S at 2.40 Å
W ×1 at 0.3333 0.6667 0.0966; neighbours 6 S at 2.40 Å
W ×1 at 0.3333 0.6667 0.4686; neighbours 6 S at 2.40 Å
W ×1 at 0.6667 0.3333 0.6551; neighbours 6 S at 2.40 Å
S ×1 at 0.3333 0.6667 0.3298; neighbours 3 Mo at 2.40 Å
S ×1 at 0.3333 0.6667 0.7025; neighbours 3 W at 2.40 Å
S ×1 at 0.6667 0.3333 0.0492; neighbours 3 W at 2.40 Å
S ×1 at 0.6667 0.3333 0.4211; neighbours 3 W at 2.40 Å
S ×1 at 0.6667 0.3333 0.1441; neighbours 3 W at 2.40 Å
S ×1 at 0.6667 0.3333 0.5160; neighbours 3 W at 2.40 Å
S ×1 at 0.3333 0.6667 0.2354; neighbours 3 Mo at 2.40 Å
S ×1 at 0.3333 0.6667 0.6076; neighbours 3 W at 2.40 Å
Volume 284.3 Å³ per formula unit, formation energy -0.894 eV/atom

---

### MoW2S6
Space group P3m1 (No. 156), 9 atoms in the conventional cell
Cell: a = 3.149 Å, c = 27.114 Å
Mo ×1 at 0.6667 0.3333 0.1197; neighbours 6 S at 2.40 Å
W ×1 at 0.6667 0.3333 0.5743; neighbours 6 S at 2.40 Å
W ×1 at 0.0000 0.0000 0.3469; neighbours 6 S at 2.40 Å
S ×1 at 0.6667 0.3333 0.4048; neighbours 3 W at 2.40 Å
S ×1 at 0.0000 0.0000 0.0621; neighbours 3 Mo at 2.40 Å
S ×1 at 0.0000 0.0000 0.5164; neighbours 3 W at 2.40 Å
S ×1 at 0.0000 0.0000 0.1774; neighbours 3 Mo at 2.40 Å
S ×1 at 0.0000 0.0000 0.6322; neighbours 3 W at 2.40 Å
S ×1 at 0.6667 0.3333 0.2890; neighbours 3 W at 2.40 Å
Volume 232.8 Å³ per formula unit, formation energy -0.893 eV/atom

---

### Mo2WS6
Space group P3m1 (No. 156), 9 atoms in the conventional cell
Cell: a = 3.147 Å, c = 26.921 Å
Mo ×1 at 0.0000 0.0000 0.1190; neighbours 6 S at 2.40 Å
Mo ×1 at 0.3333 0.6667 0.3467; neighbours 6 S at 2.40 Å
W ×1 at 0.0000 0.0000 0.5752; neighbours 6 S at 2.40 Å
S ×1 at 0.0000 0.0000 0.4048; neighbours 3 Mo at 2.40 Å
S ×1 at 0.3333 0.6667 0.0610; neighbours 3 Mo at 2.40 Å
S ×1 at 0.3333 0.6667 0.5168; neighbours 3 W at 2.40 Å
S ×1 at 0.3333 0.6667 0.1771; neighbours 3 Mo at 2.40 Å
S ×1 at 0.3333 0.6667 0.6335; neighbours 3 W at 2.40 Å
S ×1 at 0.0000 0.0000 0.2886; neighbours 3 Mo at 2.40 Å
Volume 230.9 Å³ per formula unit, formation energy -0.914 eV/atom

* * *

## Crystal structures (±5 kJ/mol per atom)

MoWS4
Space group P3m1 (No. 156), 6 atoms in the conventional cell
Cell: a = 3.148 Å, c = 19.777 Å
Mo ×1 at 0.3333 0.6667 0.1454; neighbours 6 S at 2.40 Å
W ×1 at 0.6667 0.3333 0.4565; neighbours 6 S at 2.40 Å
S ×1 at 0.3333 0.6667 0.5358; neighbours 3 W at 2.40 Å
S ×1 at 0.6667 0.3333 0.0664; neighbours 3 Mo at 2.40 Å
S ×1 at 0.6667 0.3333 0.2244; neighbours 3 Mo at 2.40 Å
S ×1 at 0.3333 0.6667 0.3771; neighbours 3 W at 2.40 Å
Volume 169.7 Å³ per formula unit, formation energy -516 kJ/mol

---

MoSb3
Space group Fm-3m (No. 225), 16 atoms in the conventional cell
Cell: a = 7.033 Å
Sb ×8 at 0.7500 0.7500 0.7500; neighbours 4 Mo at 3.05 Å, 4 Sb at 3.05 Å
Sb ×4 at 0.0000 0.0000 0.0000; neighbours 8 Sb at 3.05 Å, 6 Mo at 3.52 Å
Mo ×4 at 0.0000 0.0000 0.5000; neighbours 14 Sb at 3.05–3.52 Å
Volume 87.0 Å³ per formula unit, formation energy 219 kJ/mol

---

Mo3Sb7
Space group Im-3m (No. 229), 40 atoms in the conventional cell
Cell: a = 9.539 Å
Sb ×12 at 0.0000 0.5000 0.2500; neighbours 4 Mo at 2.81 Å
Sb ×16 at 0.6621 0.6621 0.6621; neighbours 3 Mo at 2.79 Å, 4 Sb at 2.90–3.09 Å
Mo ×12 at 0.5000 0.5000 0.8432; neighbours 8 Sb at 2.79–2.81 Å, 1 Mo at 2.99 Å
Volume 217.0 Å³ per formula unit, formation energy -87 kJ/mol